Polymorphs of RbMg14Cd (computed, ±7 meV/atom)

1) P-6m2, 393.5 Å³ per formula unit, relative energy 8 meV/atom; a = 6.538 Å, c = 10.632 Å
   Rb: 12 Mg at 3.27–3.45 Å
   Mg: 10 to 12 Mg at 3.10–3.40 Å, 0 to 2 Rb at 3.27–3.45 Å, 0 to 2 Cd at 3.12–3.27 Å
   Cd: 12 Mg at 3.12–3.27 Å

2) Amm2, 394.4 Å³ per formula unit, relative energy 0 meV/atom; a = 10.607 Å, b = 6.536 Å, c = 11.379 Å
   Rb: 14 Mg at 3.27–4.50 Å, 2 Cd at 3.27 Å
   Mg: 8 to 12 Mg at 3.11–3.40 Å, 0 to 2 Cd at 3.11–3.45 Å, 0 to 2 Rb at 3.27–4.50 Å
   Cd: 10 Mg at 3.11–3.45 Å, 2 Rb at 3.27 Å

---

Polymorphs of RbMg14Co

a) P-6m2, 377.3 Å³ per formula unit, relative energy 2 meV/atom
   Rb: 18 Mg at 3.23–4.49 Å
   Mg: 10 to 12 Mg at 2.99–3.47 Å, 0 to 2 Co at 2.93–3.23 Å, 0 to 3 Rb at 3.23–4.49 Å
   Co: 12 Mg at 2.93–3.23 Å
b) Amm2, 378.4 Å³ per formula unit, relative energy 0 meV/atom
   Rb: 14 Mg at 3.22–4.13 Å, 2 Co at 3.25 Å
   Mg: 8 to 12 Mg at 3.01–3.52 Å, 0 to 1 Co at 2.70–3.15 Å, 0 to 2 Rb at 3.22–4.13 Å
   Co: 8 Mg at 2.70–3.15 Å, 2 Rb at 3.25 Å

---

Polymorphs of RbMg14CoO16 (±5 kcal/mol)

A) Pmmm, 315.1 Å³ per formula unit, energy above the lowest 0.0 kcal/mol; a = 4.269 Å, b = 8.532 Å, c = 8.653 Å
   Rb: 14 O at 2.13–3.70 Å
   Mg: 6 O at 1.91–2.28 Å
   Co: 6 O at 1.86–2.22 Å
   O: 4 to 6 Mg at 1.91–2.28 Å, 0 to 2 Co at 1.86–2.22 Å, 0 to 2 Rb at 2.13–3.70 Å

B) P4/mmm, 315.6 Å³ per formula unit, energy above the lowest 7.7 kcal/mol; a = 8.637 Å, c = 4.230 Å
   Rb: 14 O at 2.11–3.71 Å
   Mg: 6 O at 1.91–2.30 Å
   Co: 6 O at 2.11 Å
   O: 0 to 2 Co at 2.11 Å, 4 to 6 Mg at 1.91–2.30 Å, 0 to 2 Rb at 2.11–3.71 Å

---

Polymorphs of RbMg14Cr (±10 kJ/mol)

1) P-6m2, 387.4 Å³ per formula unit, energy above the lowest 0.0 kJ/mol; a = 6.510 Å, c = 10.555 Å
   Rb: 12 Mg at 3.26–3.44 Å
   Mg: 10 to 12 Mg at 3.07–3.41 Å, 0 to 2 Rb at 3.26–3.44 Å, 0 to 2 Cr at 3.06–3.26 Å
   Cr: 12 Mg at 3.06–3.26 Å

2) Amm2, 387.8 Å³ per formula unit, energy above the lowest 5.1 kJ/mol; a = 10.588 Å, b = 6.451 Å, c = 11.355 Å
   Rb: 14 Mg at 3.22–4.36 Å, 2 Cr at 3.24 Å
   Mg: 8 to 12 Mg at 3.06–3.49 Å, 0 to 2 Cr at 3.05–3.49 Å, 0 to 2 Rb at 3.22–4.36 Å
   Cr: 10 Mg at 3.05–3.49 Å, 2 Rb at 3.24 Å